# Relaxed crystal structures (computed, from a machine-learned potential, ±0.7 kcal/mol per atom)

PbSc2Se4
Space group Pnma (No. 62), 28 atoms in the conventional cell
Cell: a = 12.203 Å, b = 3.885 Å, c = 14.190 Å
Sc ×4 at 0.0550 0.2500 0.6125
Sc ×4 at 0.0837 0.2500 0.0921
Pb ×4 at 0.7483 0.2500 0.6773
Se ×4 at 0.2973 0.2500 0.1570
Se ×4 at 0.3759 0.2500 0.4666
Se ×4 at 0.9640 0.2500 0.7844
Se ×4 at 0.0914 0.2500 0.4277
Volume 168.2 Å³ per formula unit, formation energy -250 kcal/mol

PbSe
Space group Pm-3m (No. 221), 2 atoms in the conventional cell
Cell: a = 3.700 Å
Pb ×1 at 0.5000 0.5000 0.5000
Se ×1 at 0.0000 0.0000 0.0000
Volume 50.7 Å³ per formula unit, formation energy -14 kcal/mol
Same arrangement of atoms: AlSi, SnSb, SrO, KBr

* * *

# Relaxed crystal structures (±0.03 eV/atom)

PbSe
Space group Fm-3m (No. 225), 8 atoms in the conventional cell
Cell: a = 6.090 Å
Pb ×4 at 0.5000 0.0000 0.5000
Se ×4 at 0.5000 0.0000 0.0000
Volume 56.5 Å³ per formula unit, formation energy -0.507 eV/atom

---

Pb2SiSe4
Space group P2_1/c (No. 14), 28 atoms in the conventional cell
Cell: a = 8.503 Å, b = 7.079 Å, c = 13.546 Å, β = 108.37 °
Si ×4 at 0.2979 0.7394 0.3557
Pb ×4 at 0.9428 0.6398 0.1344
Pb ×4 at 0.4446 0.6513 0.1280
Se ×4 at 0.5720 0.7599 0.4466
Se ×4 at 0.2274 0.5258 0.7352
Se ×4 at 0.7535 0.5321 0.7375
Se ×4 at 0.1311 0.7393 0.9577
Volume 193.5 Å³ per formula unit, formation energy -0.524 eV/atom

---

PbSm2Se4
Space group I-42d (No. 122), 28 atoms in the conventional cell
Cell: a = 8.866 Å, c = 8.837 Å
Sm ×8 at 0.6340 0.7500 0.6250
Pb ×4 at 0.5000 0.5000 0.0000
Se ×16 at 0.9252 0.8272 0.8097
Volume 173.7 Å³ per formula unit, formation energy -1.671 eV/atom